Relaxed crystal structure (computed, from a machine-learned potential, ±3 kJ/mol per atom)

KGeCPO7
Space group P-1 (No. 2), 22 atoms in the conventional cell
Cell: a = 4.825 Å, b = 6.005 Å, c = 9.310 Å, α = 86.76 °, β = 81.03 °, γ = 85.75 °
K ×2; neighbours 10 O at 2.68–3.36 Å
Ge ×2; neighbours 6 O at 1.83–1.90 Å
P ×2; neighbours 4 O at 1.52 Å
C ×2; neighbours 3 O at 1.22–1.33 Å
O ×2; neighbours 1 C at 1.22 Å, 2 K at 2.68–2.76 Å
O ×2; neighbours 1 C at 1.33 Å, 1 Ge at 1.90 Å, 2 K at 2.99 Å
O ×2; neighbours 1 C at 1.33 Å, 1 Ge at 1.89 Å, 1 K at 2.99 Å
O ×2; neighbours 1 P at 1.52 Å, 1 Ge at 1.87 Å, 1 K at 2.92 Å
O ×2; neighbours 1 P at 1.53 Å, 1 Ge at 1.89 Å, 2 K at 2.94–3.13 Å
O ×2; neighbours 1 P at 1.53 Å, 1 Ge at 1.83 Å, 1 K at 3.36 Å
O ×2; neighbours 1 P at 1.54 Å, 1 Ge at 1.85 Å, 1 K at 3.13 Å
Volume 132.7 Å³ per formula unit, formation energy -2252 kJ/mol